## Crystal structures of Pm3I (computed, machine-learned potential, ±3 kJ/mol)

1) P6_3/mmc, 114.7 Å³ per formula unit, relative energy 0.0 kJ/mol
   Pm: 4 I at 3.41–3.46 Å
   I: 12 Pm at 3.41–3.46 Å
2) I4/mmm, 118.0 Å³ per formula unit, relative energy 0.9 kJ/mol
   Pm: 4 I at 3.60 Å
   Pm: 4 I at 3.27 Å
   I: 12 Pm at 3.27–3.60 Å

---

## Relaxed crystal structure (±0.7 kcal/mol per atom)

### PmI
Space group P-6m2 (No. 187), 2 atoms in the conventional cell
Cell: a = 3.867 Å, c = 4.608 Å
Pm ×1 at 0.0000 0.0000 0.5000
I ×1 at 0.3333 0.6667 0.0000
Volume 59.7 Å³ per formula unit, formation energy -51 kcal/mol